## Relaxed crystal structure (calculated, from a machine-learned potential, ±5 kJ/mol per atom)

### Y5Co19P12
Space group P-62m (No. 189), 36 atoms in the conventional cell
Cell: a = 11.987 Å, c = 3.661 Å
Y ×2 at 0.3333 0.6667 0.0000; neighbours 6 P at 2.81 Å, 12 Co at 2.99–3.52 Å, 2 Y at 3.66 Å
Y ×3 at 0.0000 0.1866 0.5000; neighbours 8 P at 2.83–3.65 Å, 10 Co at 2.89–3.09 Å, 4 Y at 3.66–3.88 Å
Co ×6 at 0.6226 0.8223 0.0000; neighbours 4 P at 2.25–2.33 Å, 5 Co at 2.60–2.65 Å, 3 Y at 2.97–3.01 Å
Co ×3 at 0.0000 0.5525 0.0000; neighbours 5 P at 2.23–2.58 Å, 8 Co at 2.65–2.75 Å, 2 Y at 3.52 Å
Co ×6 at 0.5166 0.6419 0.5000; neighbours 4 P at 2.22–2.34 Å, 5 Co at 2.60–2.75 Å, 3 Y at 2.99–3.09 Å
Co ×3 at 0.0000 0.7151 0.5000; neighbours 4 P at 2.19–2.22 Å, 6 Co at 2.60–2.67 Å, 2 Y at 3.00 Å
Co ×1 at 0.0000 0.0000 0.0000; neighbours 3 P at 2.16 Å, 6 Y at 2.89 Å
P ×3 at 0.0000 0.3667 0.0000; neighbours 7 Co at 2.23–2.34 Å, 2 Y at 2.83 Å
P ×6 at 0.5195 0.8342 0.5000; neighbours 7 Co at 2.19–2.58 Å, 3 Y at 2.81–3.65 Å
P ×3 at 0.0000 0.8200 0.0000; neighbours 5 Co at 2.16–2.26 Å, 4 Y at 2.86 Å
Volume 455.6 Å³ per formula unit, formation energy -3217 kJ/mol